Crystal structures (computed, from a machine-learned potential, ±0.05 eV/atom)

Na3B5S9
Space group I4_1/acd (No. 142), 272 atoms in the conventional cell, origin choice 2
Cell: a = 14.346 Å, c = 26.128 Å
Na ×16 at 0.0000 0.5000 0.5000; neighbours 6 S at 2.76–3.27 Å
Na ×16 at 0.7500 0.6608 0.5000; neighbours 7 S at 2.82–3.39 Å
Na ×16 at 0.2960 0.5460 0.6250; neighbours 6 S at 2.76–3.33 Å
B ×32 at 0.0239 0.5978 0.6251; neighbours 4 S at 1.89–1.93 Å
B ×16 at 0.0000 0.7500 0.5401; neighbours 4 S at 1.88–1.94 Å
B ×32 at 0.1683 0.6261 0.5418; neighbours 4 S at 1.91–1.94 Å
S ×32 at 0.9341 0.6596 0.5815; neighbours 3 B at 1.93 Å, 2 Na at 3.27–3.39 Å
S ×32 at 0.2402 0.7135 0.5826; neighbours 2 B at 1.89–1.94 Å, 2 Na at 2.76–2.82 Å
S ×32 at 0.1110 0.5315 0.5845; neighbours 2 B at 1.89–1.94 Å, 2 Na at 2.76–2.86 Å
S ×32 at 0.0828 0.6864 0.4968; neighbours 2 B at 1.88–1.91 Å, 2 Na at 2.93–3.25 Å
S ×16 at 0.2500 0.5499 0.5000; neighbours 2 B at 1.94 Å, 3 Na at 3.02–3.33 Å
Volume 336.1 Å³ per formula unit, formation energy -0.862 eV/atom

---

KRuO4
Space group I4_1/a (No. 88), 24 atoms in the conventional cell, origin choice 2
Cell: a = 5.595 Å, c = 12.585 Å
K ×4 at 0.5000 0.7500 0.1250; neighbours 8 O at 2.76 Å
Ru ×4 at 0.0000 0.2500 0.1250; neighbours 4 O at 1.73 Å
O ×16 at 0.2302 0.3723 0.0511; neighbours 1 Ru at 1.73 Å, 2 K at 2.76 Å
Volume 98.5 Å³ per formula unit, formation energy -1.056 eV/atom
Same arrangement of atoms: SrWO4, ErVO4, YCrO4, SrZnF4

---

Ce4DyO9
Space group Imm2 (No. 44), 28 atoms in the conventional cell
Cell: a = 3.780 Å, b = 19.265 Å, c = 5.470 Å
Ce ×4 at 0.0000 0.8014 0.9922; neighbours 8 O at 2.33–2.61 Å
Ce ×4 at 0.0000 0.6061 0.9849; neighbours 7 O at 2.22–2.41 Å
Dy ×2 at 0.5000 0.5000 0.5461; neighbours 6 O at 2.23–2.29 Å
O ×4 at 0.0000 0.6964 0.2371; neighbours 4 Ce at 2.22–2.43 Å
O ×4 at 0.5000 0.5828 0.2454; neighbours 1 Dy at 2.29 Å, 3 Ce at 2.41–2.61 Å
O ×4 at 0.0000 0.7009 0.7432; neighbours 4 Ce at 2.26–2.37 Å
O ×4 at 0.5000 0.6030 0.7517; neighbours 1 Dy at 2.28 Å, 3 Ce at 2.28–2.33 Å
O ×2 at 0.5000 0.0000 0.2610; neighbours 2 Dy at 2.23 Å, 2 Ce at 2.38 Å
Volume 199.2 Å³ per formula unit, formation energy -3.778 eV/atom

---

CuHgSeCl
Space group Pbam (No. 55), 16 atoms in the conventional cell
Cell: a = 6.973 Å, b = 12.641 Å, c = 4.228 Å
Cu ×4 at 0.7791 0.4656 0.0000; neighbours 1 Cl at 2.25 Å, 2 Se at 2.37 Å
Hg ×4 at 0.6057 0.2426 0.5000; neighbours 2 Se at 2.48 Å, 4 Cl at 3.07–3.21 Å
Se ×4 at 0.8426 0.3894 0.5000; neighbours 2 Cu at 2.37 Å, 2 Hg at 2.48 Å
Cl ×4 at 0.8496 0.1286 0.0000; neighbours 1 Cu at 2.25 Å, 4 Hg at 3.07–3.21 Å
Volume 93.2 Å³ per formula unit, formation energy -0.517 eV/atom

---

Ba2DyV3O11
Space group P2_1/c (No. 14), 68 atoms in the conventional cell
Cell: a = 12.269 Å, b = 7.665 Å, c = 11.043 Å, β = 103.85 °
Ba ×4 at 0.7248 0.7249 0.5544; neighbours 12 O at 2.69–3.39 Å
Ba ×4 at 0.9461 0.2557 0.6095; neighbours 11 O at 2.76–3.07 Å
Dy ×4 at 0.5092 0.4917 0.7847; neighbours 8 O at 2.23–3.08 Å
V ×4 at 0.5932 0.2467 0.5213; neighbours 4 O at 1.66–1.76 Å
V ×4 at 0.8195 0.4839 0.8267; neighbours 4 O at 1.66–1.80 Å
V ×4 at 0.8112 0.0207 0.8244; neighbours 4 O at 1.66–1.80 Å
O ×4 at 0.6850 0.5593 0.7796; neighbours 1 V at 1.71 Å, 1 Dy at 2.23 Å, 2 Ba at 2.94–3.39 Å
O ×4 at 0.3256 0.4537 0.7054; neighbours 1 V at 1.71 Å, 1 Dy at 2.23 Å, 2 Ba at 3.10–3.36 Å
O ×4 at 0.8384 0.2515 0.8338; neighbours 2 V at 1.80 Å, 2 Ba at 3.02–3.07 Å
O ×4 at 0.1207 0.0603 0.5322; neighbours 1 V at 1.66 Å, 3 Ba at 2.84–2.90 Å
O ×4 at 0.1071 0.0624 0.7710; neighbours 1 V at 1.67 Å, 3 Ba at 2.76–2.85 Å
O ×4 at 0.5071 0.2024 0.8760; neighbours 1 V at 1.74 Å, 2 Dy at 2.37–2.44 Å, 1 Ba at 3.12 Å
O ×4 at 0.6136 0.0296 0.5037; neighbours 1 V at 1.70 Å, 2 Dy at 2.46–3.08 Å, 1 Ba at 2.69 Å
O ×4 at 0.7135 0.3564 0.5523; neighbours 1 V at 1.66 Å, 2 Ba at 2.83–2.88 Å
O ×4 at 0.5175 0.2726 0.6371; neighbours 1 V at 1.76 Å, 2 Dy at 2.36 Å, 1 Ba at 3.21 Å
O ×4 at 0.1297 0.4437 0.7852; neighbours 1 V at 1.66 Å, 3 Ba at 2.76–2.97 Å
O ×4 at 0.1169 0.4365 0.5402; neighbours 1 V at 1.67 Å, 3 Ba at 2.71–2.88 Å
Volume 252.1 Å³ per formula unit, formation energy -3.051 eV/atom

---

Ca2InOsO6
Space group P2_1/c (No. 14), 20 atoms in the conventional cell
Cell: a = 5.461 Å, b = 5.664 Å, c = 9.527 Å, β = 124.88 °
Ca ×4 at 0.2357 0.4424 0.7510; neighbours 8 O at 2.31–2.79 Å
In ×2 at 0.5000 0.5000 0.5000; neighbours 6 O at 2.13–2.15 Å
Os ×2 at 0.0000 0.5000 0.0000; neighbours 6 O at 1.96 Å
O ×4 at 0.7600 0.1894 0.5516; neighbours 1 Os at 1.96 Å, 1 In at 2.13 Å, 3 Ca at 2.33–2.75 Å
O ×4 at 0.8738 0.7124 0.5576; neighbours 1 Os at 1.97 Å, 1 In at 2.15 Å, 3 Ca at 2.34–2.79 Å
O ×4 at 0.3430 0.0389 0.7384; neighbours 1 Os at 1.96 Å, 1 In at 2.13 Å, 2 Ca at 2.31–2.38 Å
Volume 120.9 Å³ per formula unit, formation energy -2.250 eV/atom

---

Sm8Ru11Ga21
Space group P2 (No. 3), 40 atoms in the conventional cell
Cell: a = 11.247 Å, b = 5.590 Å, c = 11.301 Å, β = 90.10 °
Sm ×2 at 0.0774 0.7434 0.7651; neighbours 10 Ga at 2.92–3.41 Å, 6 Ru at 3.13–3.78 Å, 4 Sm at 3.92–4.13 Å
Sm ×2 at 0.4258 0.2458 0.2626; neighbours 9 Ga at 2.93–3.31 Å, 7 Ru at 3.18–3.73 Å, 4 Sm at 3.92–4.14 Å
Sm ×2 at 0.2359 0.7544 0.0743; neighbours 9 Ga at 2.96–3.32 Å, 7 Ru at 3.14–3.71 Å, 4 Sm at 3.92–4.14 Å
Sm ×2 at 0.7363 0.2566 0.4215; neighbours 10 Ga at 2.93–3.41 Å, 6 Ru at 3.12–3.76 Å, 4 Sm at 3.92–4.13 Å
Ga ×1 at 0.5000 0.4935 0.5000; neighbours 4 Ru at 2.55 Å, 2 Ga at 2.73–2.86 Å, 4 Sm at 3.10–3.13 Å
Ga ×1 at 0.0000 0.9976 0.0000; neighbours 4 Ru at 2.56 Å, 2 Ga at 2.76–2.83 Å, 4 Sm at 3.10–3.14 Å
Ga ×1 at 0.5000 0.0055 0.5000; neighbours 4 Ru at 2.56 Å, 2 Ga at 2.73–2.86 Å, 4 Sm at 3.11–3.14 Å
Ga ×1 at 0.0000 0.5032 0.0000; neighbours 4 Ru at 2.56 Å, 2 Ga at 2.76–2.83 Å, 4 Sm at 3.10 Å
Ga ×2 at 0.8120 0.4999 0.6879; neighbours 2 Ru at 2.46 Å, 5 Ga at 2.80–3.00 Å, 4 Sm at 3.08–3.41 Å
Ga ×2 at 0.6781 0.9988 0.1783; neighbours 3 Ru at 2.52–2.84 Å, 4 Ga at 2.70–2.81 Å, 4 Sm at 3.16–3.31 Å
Ga ×2 at 0.3235 0.5013 0.8232; neighbours 3 Ru at 2.52–2.82 Å, 4 Ga at 2.68–2.81 Å, 4 Sm at 3.15–3.32 Å
Ga ×2 at 0.8227 0.0002 0.6769; neighbours 3 Ru at 2.53–2.83 Å, 4 Ga at 2.64–2.80 Å, 4 Sm at 3.19–3.36 Å
Ga ×2 at 0.1884 0.7652 0.5275; neighbours 3 Ru at 2.50–2.52 Å, 3 Ga at 2.61–2.85 Å, 3 Sm at 2.93–3.02 Å
Ga ×2 at 0.3200 0.2521 0.0256; neighbours 4 Ru at 2.55 Å, 2 Ga at 2.68–2.70 Å, 3 Sm at 2.93–3.01 Å
Ga ×2 at 0.4705 0.7475 0.1935; neighbours 4 Ru at 2.48–2.55 Å, 2 Ga at 2.70–2.73 Å, 3 Sm at 2.94–2.96 Å
Ga ×2 at 0.9739 0.2345 0.3082; neighbours 3 Ru at 2.51–2.54 Å, 3 Ga at 2.64–2.83 Å, 3 Sm at 2.92–3.02 Å
Ga ×1 at 0.0000 0.4977 0.5000; neighbours 6 Ga at 2.61–3.00 Å, 2 Ru at 2.76–2.83 Å, 4 Sm at 3.37–3.41 Å
Ru ×2 at 0.3779 0.7485 0.6439; neighbours 6 Ga at 2.50–2.57 Å, 2 Ru at 2.99–3.02 Å, 5 Sm at 3.12–3.73 Å
Ru ×2 at 0.1248 0.2510 0.1429; neighbours 6 Ga at 2.47–2.57 Å, 2 Ru at 2.99–3.05 Å, 5 Sm at 3.14–3.78 Å
Ru ×2 at 0.3551 0.7489 0.3804; neighbours 6 Ga at 2.46–2.56 Å, 2 Ru at 2.99–3.02 Å, 5 Sm at 3.18–3.76 Å
Ru ×2 at 0.8542 0.2516 0.1211; neighbours 6 Ga at 2.51–2.57 Å, 2 Ru at 2.99–3.05 Å, 5 Sm at 3.13–3.71 Å
Ru ×1 at 0.5000 0.9747 0.0000; neighbours 2 Ru at 2.51–3.08 Å, 6 Ga at 2.55–2.84 Å, 4 Sm at 3.32–3.44 Å
Ru ×1 at 0.5000 0.5253 0.0000; neighbours 2 Ru at 2.51–3.08 Å, 6 Ga at 2.54–2.82 Å, 4 Sm at 3.34–3.46 Å
Ru ×1 at 0.0000 0.0036 0.5000; neighbours 8 Ga at 2.52–2.83 Å, 4 Sm at 3.40–3.44 Å
Volume 710.5 Å³ per formula unit, formation energy -0.612 eV/atom

---

Li5Co2MnO8
Space group P1 (No. 1), 16 atoms in the conventional cell
Cell: a = 2.811 Å, b = 4.938 Å, c = 9.436 Å, α = 101.29 °, β = 90.07 °, γ = 90.04 °
Li ×1 at 0.9992 0.2594 0.7498; neighbours 6 O at 2.10–2.21 Å
Li ×1 at 0.4898 0.9964 0.5031; neighbours 6 O at 1.96–2.17 Å
Li ×1 at 0.0003 0.7477 0.2516; neighbours 6 O at 2.05–2.11 Å
Li ×1 at 0.5000 0.5044 0.9961; neighbours 6 O at 1.96–2.15 Å
Li ×1 at 0.5043 0.7459 0.7489; neighbours 6 O at 2.00–2.06 Å
Mn ×1 at 0.0002 0.9907 0.9938; neighbours 6 O at 1.77–2.01 Å, 2 Mn at 2.81 Å
Co ×1 at 0.0054 0.5056 0.5046; neighbours 6 O at 1.77–1.96 Å
Co ×1 at 0.5015 0.2514 0.2511; neighbours 6 O at 1.89–1.91 Å
O ×1 at 0.9939 0.8437 0.6109; neighbours 1 Co at 1.77 Å, 5 Li at 1.96–2.21 Å
O ×1 at 0.5066 0.5955 0.3813; neighbours 3 Co at 1.89–1.93 Å, 3 Li at 2.09–2.11 Å
O ×1 at 0.0014 0.3526 0.1346; neighbours 2 Co at 1.91 Å, 1 Mn at 2.01 Å, 3 Li at 2.05–2.15 Å
O ×1 at 0.4995 0.1167 0.8892; neighbours 2 Mn at 1.89 Å, 4 Li at 1.98–2.14 Å
O ×1 at 0.0001 0.6518 0.8879; neighbours 1 Mn at 1.77 Å, 5 Li at 1.96–2.11 Å
O ×1 at 0.4951 0.3841 0.6089; neighbours 2 Co at 1.86–1.90 Å, 4 Li at 1.98–2.11 Å
O ×1 at 0.0024 0.1521 0.3672; neighbours 3 Co at 1.90–1.96 Å, 3 Li at 2.08–2.17 Å
O ×1 at 0.5003 0.9020 0.1207; neighbours 1 Co at 1.91 Å, 2 Mn at 1.95 Å, 3 Li at 2.08–2.11 Å
Volume 128.5 Å³ per formula unit, formation energy -1.878 eV/atom


Crystal structures (±5 kJ/mol per atom)

ScPd2Ga
Space group Fm-3m (No. 225), 16 atoms in the conventional cell
Cell: a = 6.298 Å
Sc ×4 at 0.0000 0.0000 0.0000; neighbours 8 Pd at 2.73 Å, 6 Ga at 3.15 Å
Ga ×4 at 0.5000 0.0000 0.0000; neighbours 8 Pd at 2.73 Å, 6 Sc at 3.15 Å
Pd ×8 at 0.2500 0.2500 0.7500; neighbours 4 Sc at 2.73 Å, 4 Ga at 2.73 Å, 6 Pd at 3.15 Å
Volume 62.5 Å³ per formula unit, formation energy -362 kJ/mol

Li3FeCAsO7
Space group P-1 (No. 2), 26 atoms in the conventional cell
Cell: a = 4.991 Å, b = 6.461 Å, c = 8.557 Å, α = 90.33 °, β = 96.26 °, γ = 90.43 °
Li ×2 at 0.2016 0.2515 0.0984; neighbours 4 O at 1.87–2.14 Å
Li ×2 at 0.7366 0.0126 0.2630; neighbours 5 O at 2.08–2.24 Å
Li ×2 at 0.7405 0.4838 0.2652; neighbours 5 O at 2.07–2.26 Å
Fe ×2 at 0.2124 0.7513 0.3210; neighbours 6 O at 1.99–2.26 Å
As ×2 at 0.2753 0.2507 0.4121; neighbours 4 O at 1.66–1.69 Å
C ×2 at 0.3342 0.7515 0.0314; neighbours 3 O at 1.28–1.29 Å
O ×2 at 0.5990 0.2512 0.1095; neighbours 1 C at 1.29 Å, 3 Li at 1.98–2.10 Å
O ×2 at 0.0881 0.7488 0.0591; neighbours 1 C at 1.28 Å, 1 Li at 1.87 Å, 1 Fe at 2.26 Å
O ×2 at 0.5177 0.7566 0.1503; neighbours 1 C at 1.29 Å, 2 Li at 2.14–2.26 Å, 1 Fe at 2.22 Å
O ×2 at 0.6156 0.2465 0.4358; neighbours 1 As at 1.69 Å, 1 Fe at 2.16 Å, 2 Li at 2.24 Å
O ×2 at 0.8301 0.7440 0.4104; neighbours 1 As at 1.66 Å, 2 Li at 2.10–2.17 Å, 1 Fe at 2.13 Å
O ×2 at 0.1524 0.0544 0.2938; neighbours 1 As at 1.69 Å, 1 Fe at 1.99 Å, 2 Li at 2.08–2.14 Å
O ×2 at 0.1648 0.4461 0.2923; neighbours 1 As at 1.69 Å, 1 Fe at 1.99 Å, 2 Li at 2.10–2.12 Å
Volume 137.1 Å³ per formula unit, formation energy -2397 kJ/mol